Mixtures of solids and their lowest-energy products at 0 K (computed, machine-learned potential)

CdTe + Sr ⟶ Cd + SrTe
Formation energies (kJ/mol): CdTe −102.5; Sr 0.0; Cd 0.0; SrTe −390.1.
ΔE = 1×(0.0) + 1×(−390.1) − 1×(−102.5) − 1×(0.0) ≈ −288 ± 11 kJ/mol

CaF2 + Cu: no products of lower energy found

AcCl3 + VCl5: no products of lower energy found

4 FeCl3 + 4 WCl4 ⟶ 3 FeCl2 + 2 WCl6 + FeW2Cl10
Formation energies (kJ/mol): FeCl3 −409; WCl4 −467; FeCl2 −345; WCl6 −613; FeW2Cl10 −1281.
ΔE = 3×(−345) + 2×(−613) + 1×(−1281) − 4×(−409) − 4×(−467) = −38 ± 30 kJ/mol

BeS + Ba ⟶ Be + BaS
Formation energies (kJ/mol): BeS −257.7; Ba 0.0; Be 0.0; BaS −473.4.
ΔE = 1×(0.0) + 1×(−473.4) − 1×(−257.7) − 1×(0.0) ≈ −216 ± 10 kJ/mol

EuS + Fe: no products of lower energy found